Lowest-energy products of mixtures of solids, 0 K (computed)

10 PuS2 + 5 Tm2S3 -> S + 5 Pu2S3 + Tm10S19   -13 ± 80 kcal/mol
Tb2Te3 + K2Te: no products of lower energy found
CoI2 + TmI3: no products of lower energy found


3 PuS2 + 4 Y = Pu + 2 PuS + 4 YS   -245 ± 30 kcal/mol
Nd2O3 + Li: no products of lower energy found
ZnF2 + EuF3: no products of lower energy found
Eu2S3 + Nd = 2 EuS + NdS   -106 ± 5 kcal/mol


4 PuS2 + 3 IrS2 = Ir3S8 + 2 Pu2S3   -44 ± 50 kJ/mol
LuBr3 + HoBr3: no products of lower energy found


4 PuS2 + Mo -> MoS2 + 2 Pu2S3
Formation energies (kcal/mol): PuS2 -124.7; Mo 0.0; MoS2 -66.4; Pu2S3 -250.6.
ΔE = 1×(-66.4) + 2×(-250.6) − 4×(-124.7) − 1×(0.0) ≈ -69 ± 30 kcal/mol

4 PdSe2 + 5 Sm2Se3 -> 4 PdSe + Sm10Se19
Formation energies (kcal/mol): PdSe2 -22.5; Sm2Se3 -250.9; PdSe -17.9; Sm10Se19 -1293.2.
ΔE = 4×(-17.9) + 1×(-1293.2) − 4×(-22.5) − 5×(-250.9) ≈ -20 ± 30 kcal/mol

HgO + UO3: no products of lower energy found

PCl3 + BaCl2: no products of lower energy found

Ir2S3 + TcS2: no products of lower energy found

3 H2S + 2 La -> 3 H2 + La2S3
Formation energies (kcal/mol): H2S -13.22; La 0.00; H2 0.00; La2S3 -287.15.
ΔE = 3×(0.00) + 1×(-287.15) − 3×(-13.22) − 2×(0.00) ≈ -247 ± 13 kcal/mol

SbF3 + Xe: no products of lower energy found

2 TiS2 + Cu -> CuTi2S4
Formation energies (kcal/mol): TiS2 -98; Cu 0; CuTi2S4 -211.
ΔE = 1×(-211) − 2×(-98) − 1×(0) = -15 ± 6 kcal/mol


4 PuS2 + W → 2 Pu2S3 + WS2
Formation energies (kJ/mol): PuS2 −521.7; W 0.0; Pu2S3 −1048.7; WS2 −259.4.
ΔE = 2×(−1048.7) + 1×(−259.4) − 4×(−521.7) − 1×(0.0) ≈ −270 ± 110 kJ/mol

RbCl + In: no products of lower energy found


3 PuS2 + 4 Er = Pu + 4 ErS + 2 PuS   -10.42 ± 1.1 eV
9 NdBr3 + 9 Sm = 5 Nd + Nd4Br9 + 9 SmBr2   -9.56 ± 0.8 eV
EuSe + MoSe2: no products of lower energy found